Crystal structures (calculated, ±0.03 eV/atom)

NaCu3O4
Space group P1 (No. 1), 8 atoms in the conventional cell
Cell: a = 3.451 Å, b = 5.374 Å, c = 5.911 Å, α = 116.91 °, β = 93.43 °, γ = 90.32 °
Na ×1 at 0.5063 0.0008 0.0010; neighbours 8 O at 2.34–2.95 Å
Cu ×1 at 0.0257 0.2438 0.4881; neighbours 4 O at 1.89 Å
Cu ×1 at 0.9701 0.7585 0.5173; neighbours 4 O at 1.83 Å
Cu ×1 at 0.9795 0.4980 0.9959; neighbours 4 O at 1.91–1.93 Å
O ×1 at 0.9061 0.8632 0.2628; neighbours 3 Cu at 1.83–1.91 Å, 2 Na at 2.37–2.94 Å
O ×1 at 0.9067 0.3998 0.2632; neighbours 3 Cu at 1.83–1.91 Å, 2 Na at 2.37–2.95 Å
O ×1 at 0.0888 0.6198 0.7454; neighbours 3 Cu at 1.84–1.92 Å, 2 Na at 2.34–2.85 Å
O ×1 at 0.0857 0.1255 0.7462; neighbours 3 Cu at 1.84–1.93 Å, 2 Na at 2.34–2.82 Å
Volume 97.5 Å³ per formula unit, formation energy -0.890 eV/atom

NaCuO
Space group I4/mmm (No. 139), 24 atoms in the conventional cell
Cell: a = 8.824 Å, c = 4.637 Å
Na ×8 at 0.6694 0.0000 0.0000; neighbours 4 O at 2.34 Å
Cu ×8 at 0.1489 0.8511 0.5000; neighbours 2 O at 1.83 Å
O ×8 at 0.7063 0.0000 0.5000; neighbours 2 Cu at 1.83 Å, 4 Na at 2.34 Å
Volume 45.1 Å³ per formula unit, formation energy -1.194 eV/atom

Na3CuO2
Space group Ibam (No. 72), 24 atoms in the conventional cell
Cell: a = 5.254 Å, b = 10.418 Å, c = 5.906 Å
Na ×8 at 0.5000 0.7611 0.7500; neighbours 4 O at 2.31–2.42 Å
Na ×4 at 0.0000 0.0000 0.2500; neighbours 4 O at 2.37 Å
Cu ×4 at 0.5000 0.0000 0.0000; neighbours 2 O at 1.87 Å
O ×8 at 0.7477 0.6262 0.0000; neighbours 1 Cu at 1.87 Å, 6 Na at 2.31–2.42 Å
Volume 80.8 Å³ per formula unit, formation energy -1.314 eV/atom

Na5Cu7O13
Space group P1 (No. 1), 25 atoms in the conventional cell
Cell: a = 6.770 Å, b = 7.005 Å, c = 7.408 Å, α = 104.34 °, β = 94.07 °, γ = 103.37 °
Na ×1 at 0.3130 0.8425 0.3157; neighbours 5 O at 2.26–2.71 Å
Na ×1 at 0.7410 0.1879 0.4730; neighbours 7 O at 2.27–3.00 Å
Na ×1 at 0.1462 0.6482 0.7476; neighbours 6 O at 2.28–2.73 Å
Na ×1 at 0.5810 0.0804 0.8820; neighbours 6 O at 2.31–2.86 Å
Na ×1 at 0.0036 0.4559 0.0481; neighbours 5 O at 2.20–2.46 Å
Cu ×1 at 0.0076 0.0054 0.9858; neighbours 4 O at 1.82–1.84 Å
Cu ×1 at 0.4465 0.4720 0.1609; neighbours 4 O at 1.81–1.83 Å
Cu ×1 at 0.7995 0.7865 0.1913; neighbours 4 O at 1.80–1.99 Å
Cu ×1 at 0.3036 0.3226 0.4390; neighbours 4 O at 1.79–1.88 Å
Cu ×1 at 0.6571 0.6437 0.5226; neighbours 4 O at 1.79–1.99 Å
Cu ×1 at 0.1506 0.1515 0.7035; neighbours 4 O at 1.81–1.83 Å
Cu ×1 at 0.5761 0.5876 0.8596; neighbours 4 O at 1.81–1.87 Å
O ×1 at 0.6827 0.4950 0.0523; neighbours 3 Cu at 1.83–1.99 Å, 2 Na at 2.25–2.76 Å
O ×1 at 0.8176 0.0365 0.1485; neighbours 2 Cu at 1.83 Å, 2 Na at 2.52–2.58 Å
O ×1 at 0.0354 0.8011 0.0906; neighbours 2 Cu at 1.80–1.83 Å, 3 Na at 2.32–2.73 Å
O ×1 at 0.2286 0.4728 0.2890; neighbours 2 Cu at 1.81–1.83 Å, 2 Na at 2.22–2.47 Å
O ×1 at 0.6360 0.8168 0.3774; neighbours 2 Cu at 1.83 Å, 2 Na at 2.26–2.43 Å
O ×1 at 0.5519 0.3707 0.3395; neighbours 3 Cu at 1.82–1.99 Å, 1 Na at 2.34 Å
O ×1 at 0.0839 0.3101 0.5617; neighbours 2 Cu at 1.79–1.81 Å, 2 Na at 2.27–2.35 Å
O ×1 at 0.5110 0.7414 0.7129; neighbours 2 Cu at 1.81–1.86 Å, 2 Na at 2.31–2.45 Å
O ×1 at 0.3661 0.1488 0.5674; neighbours 2 Cu at 1.82 Å, 3 Na at 2.40–2.86 Å
O ×1 at 0.7607 0.5429 0.6971; neighbours 2 Cu at 1.79–1.82 Å, 2 Na at 2.52–2.59 Å
O ×1 at 0.9356 0.1575 0.8385; neighbours 2 Cu at 1.82 Å, 3 Na at 2.20–3.00 Å
O ×1 at 0.2180 0.9954 0.8477; neighbours 2 Cu at 1.81 Å, 2 Na at 2.28–2.37 Å
O ×1 at 0.3548 0.5863 0.9880; neighbours 2 Cu at 1.81–1.83 Å, 3 Na at 2.38–2.71 Å
Volume 328.0 Å³ per formula unit, formation energy -0.921 eV/atom

Na3CuO2
Space group P4_12_12 (No. 92), 48 atoms in the conventional cell
Cell: a = 7.757 Å, c = 11.447 Å
Na ×4 at 0.0127 0.9873 0.7500; neighbours 4 O at 2.39–2.54 Å
Na ×8 at 0.0234 0.5512 0.7487; neighbours 4 O at 2.43–2.48 Å
Na ×4 at 0.0452 0.0452 0.5000; neighbours 4 O at 2.46–2.51 Å
Na ×8 at 0.1500 0.2638 0.8934; neighbours 4 O at 2.20–2.82 Å
Cu ×8 at 0.2361 0.7631 0.5949; neighbours 2 O at 1.79 Å
O ×8 at 0.0048 0.7603 0.5907; neighbours 1 Cu at 1.80 Å, 6 Na at 2.20–2.56 Å
O ×8 at 0.0331 0.2651 0.6603; neighbours 1 Cu at 1.79 Å, 6 Na at 2.20–2.82 Å
Volume 86.1 Å³ per formula unit, formation energy -1.309 eV/atom

NaCu3O2
Space group Ibam (No. 72), 24 atoms in the conventional cell
Cell: a = 5.888 Å, b = 9.480 Å, c = 5.518 Å
Na ×4 at 0.0000 0.0000 0.2500; neighbours 4 O at 2.29 Å
Cu ×4 at 0.0000 0.5000 0.0000; neighbours 2 O at 1.88 Å
Cu ×8 at 0.7500 0.7500 0.2500; neighbours 2 O at 1.86 Å
O ×8 at 0.7564 0.8810 0.0000; neighbours 3 Cu at 1.86–1.88 Å, 2 Na at 2.29 Å
Volume 77.0 Å³ per formula unit, formation energy -0.876 eV/atom

NaCu2O3
Space group Pmmn (No. 59), 12 atoms in the conventional cell, origin choice 2
Cell: a = 3.774 Å, b = 10.097 Å, c = 3.672 Å
Na ×2 at 0.7500 0.7500 0.6801; neighbours 6 O at 2.18–2.80 Å
Cu ×4 at 0.7500 0.4090 0.8544; neighbours 4 O at 1.82–1.91 Å
O ×4 at 0.7500 0.9285 0.0959; neighbours 3 Cu at 1.87–1.91 Å, 2 Na at 2.36–2.80 Å
O ×2 at 0.7500 0.2500 0.6181; neighbours 2 Cu at 1.82 Å, 2 Na at 2.18 Å
Volume 70.0 Å³ per formula unit, formation energy -0.959 eV/atom

Na4Cu6O5
Space group P-62c (No. 190), 30 atoms in the conventional cell
Cell: a = 7.777 Å, c = 7.979 Å
Na ×6 at 0.1373 0.3950 0.7500; neighbours 4 O at 2.28–2.48 Å
Na ×2 at 0.0000 0.0000 0.0000; neighbours 6 O at 2.69 Å
Cu ×12 at 0.1827 0.7292 0.4100; neighbours 2 O at 1.82–1.88 Å
O ×6 at 0.0776 0.8169 0.2500; neighbours 2 Cu at 1.82 Å, 4 Na at 2.28–2.69 Å
O ×4 at 0.3333 0.6667 0.9436; neighbours 3 Cu at 1.88 Å, 3 Na at 2.44 Å
Volume 209.0 Å³ per formula unit, formation energy -1.008 eV/atom